## Crystal structures of TaPO5 (computed, ±5 kJ/mol)

A) P4/n, 81.9 Å³ per formula unit, energy above the lowest 0.4 kJ/mol
   Ta: 6 O at 1.80–2.20 Å
   P: 4 O at 1.52 Å
   O: 2 Ta at 1.80–2.20 Å
   O: 1 P at 1.52 Å, 1 Ta at 1.98 Å

B) Fdd2, 88.4 Å³ per formula unit, energy above the lowest 61.1 kJ/mol
   Ta: 6 O at 1.85–2.02 Å
   P: 4 O at 1.53 Å
   O: 1 P at 1.53 Å, 1 Ta at 2.01 Å
   O: 2 Ta at 1.85–1.96 Å
   O: 1 P at 1.54 Å, 1 Ta at 2.02 Å
   O: 1 P at 1.53 Å, 1 Ta at 2.02 Å
   O: 1 P at 1.54 Å, 1 Ta at 2.01 Å

C) P4/nmm, 82.4 Å³ per formula unit, energy above the lowest 0.6 kJ/mol
   Ta: 6 O at 1.80–2.20 Å
   P: 4 O at 1.52 Å
   O: 1 P at 1.52 Å, 1 Ta at 1.98 Å
   O: 2 Ta at 1.80–2.20 Å

D) Pnma, 100.9 Å³ per formula unit, energy above the lowest 0.0 kJ/mol
   Ta: 6 O at 1.89–2.02 Å
   P: 4 O at 1.52 Å
   O: 2 Ta at 1.89 Å
   O: 1 P at 1.52 Å, 1 Ta at 2.02 Å
   O: 1 P at 1.53 Å, 1 Ta at 1.96 Å
   O: 1 P at 1.53 Å, 1 Ta at 1.97 Å

* * *

## Relaxed crystal structure (±5 kJ/mol per atom)

Ta3P
Space group P4_2/nbc (No. 133), 32 atoms in the conventional cell, origin choice 2
Cell: a = 10.138 Å, c = 5.009 Å
Ta ×8 at 0.8429 0.6571 0.2500
Ta ×8 at 0.2500 0.6046 0.5000
Ta ×8 at 0.9507 0.9507 0.2500
P ×8 at 0.7500 0.4575 0.0000
Volume 64.3 Å³ per formula unit, formation energy -270 kJ/mol

* * *

## Crystal structures of RbTaCu2Te4 (±1.2 kcal/mol)

a) Pna2_1, 245.3 Å³ per formula unit, energy above the lowest 0.0 kcal/mol; a = 8.133 Å, b = 20.288 Å, c = 5.947 Å
   Rb (0.256, 0.064, 0.743): 9 Te at 3.62–4.12 Å, 3 Ta at 4.51–4.62 Å
   Ta (0.756, 0.145, 0.500): 4 Te at 2.60–2.65 Å, 4 Cu at 2.95–2.98 Å, 3 Rb at 4.51–4.62 Å
   Cu (0.245, 0.855, 0.500): 4 Te at 2.59–2.61 Å, 2 Ta at 2.97 Å
   Cu (0.496, 0.751, 0.987): 4 Te at 2.59 Å, 2 Ta at 2.95 Å
   Te (0.992, 0.358, 0.247): 2 Cu at 2.60 Å, 1 Ta at 2.62 Å, 2 Rb at 3.86–3.90 Å
   Te (0.746, 0.751, 0.259): 3 Cu at 2.59 Å, 1 Ta at 2.65 Å, 1 Rb at 3.74 Å
   Te (0.981, 0.856, 0.747): 2 Cu at 2.59 Å, 1 Ta at 2.62 Å, 2 Rb at 3.88–3.92 Å
   Te (0.741, 0.539, 0.249): 1 Ta at 2.60 Å, 1 Cu at 2.61 Å, 4 Rb at 3.62–4.12 Å

b) Ama2, 245.3 Å³ per formula unit, energy above the lowest 0.0 kcal/mol; a = 8.129 Å, b = 20.294 Å, c = 5.948 Å
   Rb (0.750, 0.185, 0.007): 9 Te at 3.62–4.10 Å, 3 Ta at 4.52–4.61 Å
   Ta (0.750, 0.895, 0.250): 4 Te at 2.60–2.65 Å, 4 Cu at 2.95–2.98 Å, 3 Rb at 4.52–4.61 Å
   Cu (0.000, 0.000, 0.263): 4 Te at 2.60 Å, 2 Ta at 2.95 Å
   Cu (0.750, 0.895, 0.750): 4 Te at 2.59–2.61 Å, 2 Ta at 2.97 Å
   Te (0.750, 0.001, 0.991): 3 Cu at 2.59 Å, 1 Ta at 2.65 Å, 1 Rb at 3.74 Å
   Te (0.750, 0.789, 0.001): 1 Ta at 2.60 Å, 1 Cu at 2.61 Å, 4 Rb at 3.62–4.10 Å
   Te (0.014, 0.893, 0.503): 2 Cu at 2.60 Å, 1 Ta at 2.62 Å, 2 Rb at 3.87–3.90 Å

* * *

## Crystal structures of RbTaO3 (±3 kJ/mol)

1) P-1, 85.7 Å³ per formula unit, relative energy 4.4 kJ/mol; a = 5.088 Å, b = 8.373 Å, c = 8.889 Å, α = 114.0 °, β = 93.7 °, γ = 94.8 °
   Rb: 6 to 8 O at 2.74–3.64 Å
   Ta: 6 O at 1.79–2.44 Å
   O: 1 to 4 Ta at 1.79–2.44 Å, 1 to 4 Rb at 2.74–3.64 Å
2) R3m, 65.7 Å³ per formula unit, relative energy 1.8 kJ/mol; a = 5.700 Å, c = 7.001 Å
   Rb: 12 O at 2.80–2.91 Å
   Ta: 6 O at 1.92–2.12 Å
   O: 2 Ta at 1.92–2.12 Å, 4 Rb at 2.80–2.91 Å
3) C2/m, 82.0 Å³ per formula unit, relative energy 0.0 kJ/mol; a = 9.575 Å, b = 8.491 Å, c = 8.102 Å, β = 95.3 °
   Rb: 6 to 9 O at 2.67–3.57 Å
   Ta: 6 O at 1.81–2.28 Å
   O: 1 to 3 Ta at 1.81–2.28 Å, 1 to 4 Rb at 2.67–3.57 Å